# Relaxed crystal structures (calculated, ±5 kJ/mol per atom)

### LiB
Space group P6_3/mmc (No. 194), 4 atoms in the conventional cell
Cell: a = 3.991 Å, c = 3.108 Å
Li ×2 at 0.6667 0.3333 0.2500; neighbours 6 B at 2.43 Å, 8 Li at 2.78–3.11 Å
B ×2 at 0.0000 0.0000 0.5000; neighbours 2 B at 1.55 Å, 6 Li at 2.43 Å
Volume 21.4 Å³ per formula unit, formation energy -35 kJ/mol

---

### Ba2Cu2Tb2Ti2O11
Space group P4/mmm (No. 123), 19 atoms in the conventional cell
Cell: a = 3.870 Å, c = 15.540 Å
Ba ×2 at 0.0000 0.0000 0.2316; neighbours 12 O at 2.76–3.11 Å
Tb ×1 at 0.0000 0.0000 0.0000; neighbours 8 O at 2.41 Å
Tb ×1 at 0.0000 0.0000 0.5000; neighbours 12 O at 2.60–2.74 Å
Ti ×2 at 0.5000 0.5000 0.3742; neighbours 6 O at 1.84–1.96 Å
Cu ×2 at 0.5000 0.5000 0.1033; neighbours 5 O at 1.94–2.37 Å
O ×1 at 0.5000 0.5000 0.5000; neighbours 2 Ti at 1.96 Å, 4 Tb at 2.74 Å
O ×4 at 0.5000 0.0000 0.3886; neighbours 2 Ti at 1.95 Å, 2 Tb at 2.60 Å, 2 Ba at 3.11 Å
O ×2 at 0.5000 0.5000 0.2558; neighbours 1 Ti at 1.84 Å, 1 Cu at 2.37 Å, 4 Ba at 2.76 Å
O ×4 at 0.5000 0.0000 0.0921; neighbours 2 Cu at 1.94 Å, 2 Tb at 2.41 Å, 2 Ba at 2.91 Å
Volume 232.8 Å³ per formula unit, formation energy -5442 kJ/mol
Same arrangement of atoms: Ba2Cu2Nd2Ti2O11

---

### YAg2Pb
Space group Pm (No. 6), 4 atoms in the conventional cell
Cell: a = 3.356 Å, b = 4.756 Å, c = 5.786 Å, β = 90.46 °
Y ×1 at 0.7500 0.0000 0.2397; neighbours 8 Ag at 3.21–3.48 Å, 4 Pb at 3.26 Å, 2 Y at 3.36 Å
Ag ×1 at 0.2497 0.0000 0.7636; neighbours 4 Ag at 2.75–3.36 Å, 2 Pb at 2.84 Å, 4 Y at 3.21–3.48 Å
Ag ×1 at 0.2441 0.5000 0.0013; neighbours 4 Ag at 2.75–3.36 Å, 2 Pb at 2.86–2.93 Å, 4 Y at 3.22 Å
Pb ×1 at 0.2562 0.5000 0.4954; neighbours 4 Ag at 2.84–2.93 Å, 4 Y at 3.26 Å, 2 Pb at 3.36 Å
Volume 92.3 Å³ per formula unit, formation energy -68 kJ/mol

---

### Mg6Si5
Space group P1 (No. 1), 22 atoms in the conventional cell
Cell: a = 4.246 Å, b = 6.833 Å, c = 14.183 Å, α = 87.59 °, β = 88.05 °, γ = 89.63 °
Mg ×1 at 0.5843 0.3824 0.0448; neighbours 5 Si at 2.79–3.09 Å, 7 Mg at 3.11–3.36 Å
Mg ×1 at 0.5389 0.8269 0.4312; neighbours 6 Si at 2.64–3.13 Å, 6 Mg at 2.92–3.20 Å
Mg ×1 at 0.0999 0.2130 0.7304; neighbours 6 Si at 2.64–2.99 Å, 5 Mg at 2.92–3.23 Å
Mg ×1 at 0.5618 0.9930 0.2170; neighbours 7 Si at 2.87–3.07 Å, 6 Mg at 3.18–3.50 Å
Mg ×1 at 0.5512 0.4752 0.2916; neighbours 5 Si at 2.70–2.98 Å, 5 Mg at 3.12–3.51 Å
Mg ×1 at 0.6055 0.5003 0.7976; neighbours 6 Si at 2.91–3.03 Å, 5 Mg at 3.02–3.27 Å
Mg ×1 at 0.0684 0.0100 0.5543; neighbours 9 Si at 2.75–3.13 Å, 4 Mg at 2.92–3.48 Å
Mg ×1 at 0.0207 0.5064 0.4894; neighbours 5 Si at 2.75–2.99 Å, 4 Mg at 3.09–3.51 Å
Mg ×1 at 0.0692 0.6523 0.1494; neighbours 4 Si at 2.63–2.77 Å, 8 Mg at 2.98–3.33 Å
Mg ×1 at 0.5969 0.0477 0.8824; neighbours 4 Si at 2.76–2.83 Å, 8 Mg at 3.16–3.31 Å
Mg ×1 at 0.0971 0.6866 0.9288; neighbours 4 Si at 2.63–2.78 Å, 8 Mg at 3.06–3.36 Å
Mg ×1 at 0.0821 0.0466 0.0506; neighbours 4 Si at 2.62–2.76 Å, 8 Mg at 2.98–3.20 Å
Si ×1 at 0.5361 0.2229 0.4432; neighbours 3 Si at 2.51–2.61 Å, 6 Mg at 2.70–3.12 Å
Si ×1 at 0.5970 0.2891 0.6140; neighbours 3 Si at 2.51–2.64 Å, 6 Mg at 2.68–3.12 Å
Si ×1 at 0.1010 0.3054 0.9092; neighbours 9 Mg at 2.62–2.95 Å
Si ×1 at 0.0630 0.2749 0.1955; neighbours 1 Si at 2.44 Å, 8 Mg at 2.63–3.09 Å
Si ×1 at 0.0483 0.7686 0.3244; neighbours 1 Si at 2.49 Å, 8 Mg at 2.64–3.01 Å
Si ×1 at 0.4365 0.6637 0.6092; neighbours 3 Si at 2.45–2.64 Å, 4 Mg at 2.74–2.96 Å
Si ×1 at 0.1048 0.7756 0.7416; neighbours 3 Si at 2.45–2.52 Å, 5 Mg at 2.70–3.05 Å
Si ×1 at 0.0361 0.1244 0.3546; neighbours 4 Si at 2.44–2.61 Å, 5 Mg at 2.91–3.13 Å
Si ×1 at 0.5837 0.7907 0.0421; neighbours 9 Mg at 2.74–2.89 Å
Si ×1 at 0.6140 0.9480 0.6951; neighbours 4 Si at 2.47–2.56 Å, 5 Mg at 2.75–3.13 Å
Volume 205.4 Å³ per formula unit, formation energy 33 kJ/mol

---

### Lu3Al
Space group P6_3/mmc (No. 194), 8 atoms in the conventional cell
Cell: a = 6.615 Å, c = 5.268 Å
Lu ×6 at 0.8285 0.1715 0.7500; neighbours 12 Lu at 3.21–4.60 Å, 4 Al at 3.22–3.31 Å
Al ×2 at 0.6667 0.3333 0.2500; neighbours 12 Lu at 3.22–3.31 Å
Volume 99.8 Å³ per formula unit, formation energy -81 kJ/mol
Same arrangement of atoms: MgLa3, Gd3Cd, Nd3In

---

### Sr2Y2Sn2O7
Space group Ima2 (No. 46), 52 atoms in the conventional cell
Cell: a = 21.530 Å, b = 6.860 Å, c = 6.195 Å
Sr ×8 at 0.8461 0.9200 0.0310; neighbours 6 O at 2.46–3.15 Å
Y ×4 at 0.0000 0.5000 0.5005; neighbours 4 O at 2.18–2.29 Å
Y ×4 at 0.7500 0.3988 0.0520; neighbours 4 O at 2.11–2.19 Å
Sn ×8 at 0.9251 0.0261 0.4780; neighbours 4 O at 2.02–2.71 Å
O ×4 at 0.7500 0.1074 0.9056; neighbours 2 Y at 2.19 Å, 2 Sr at 2.56 Å
O ×8 at 0.9331 0.8775 0.7747; neighbours 1 Sn at 2.11 Å, 1 Y at 2.18 Å, 2 Sr at 2.47–3.15 Å
O ×8 at 0.9171 0.1962 0.0835; neighbours 2 Sn at 2.02–2.71 Å, 1 Y at 2.29 Å, 1 Sr at 2.46 Å
O ×8 at 0.8259 0.5662 0.9438; neighbours 1 Y at 2.11 Å, 1 Sn at 2.24 Å, 2 Sr at 2.52–2.60 Å
Volume 228.8 Å³ per formula unit, formation energy -3329 kJ/mol

---

### Mo3Te2Se2S2
Space group P3m1 (No. 156), 9 atoms in the conventional cell
Cell: a = 3.307 Å, c = 28.339 Å
Te ×1 at 0.3333 0.6667 0.5083; neighbours 3 Mo at 2.68 Å, 6 Te at 3.31 Å
Te ×1 at 0.3333 0.6667 0.6411; neighbours 3 Mo at 2.68 Å, 6 Te at 3.31 Å
Mo ×1 at 0.0000 0.0000 0.1236; neighbours 6 Se at 2.53 Å
Mo ×1 at 0.0000 0.0000 0.5748; neighbours 6 Te at 2.68 Å, 6 Mo at 3.31 Å
Mo ×1 at 0.3333 0.6667 0.3426; neighbours 6 S at 2.44 Å
Se ×1 at 0.3333 0.6667 0.0652; neighbours 3 Mo at 2.53 Å
Se ×1 at 0.3333 0.6667 0.1820; neighbours 3 Mo at 2.53 Å
S ×1 at 0.0000 0.0000 0.3961; neighbours 3 Mo at 2.44 Å
S ×1 at 0.0000 0.0000 0.2892; neighbours 3 Mo at 2.44 Å
Volume 268.4 Å³ per formula unit, formation energy -523 kJ/mol
Same arrangement of atoms: W3Te2Se2S2

---

### Cu2AlGaS4
Space group I-4 (No. 82), 16 atoms in the conventional cell
Cell: a = 5.320 Å, c = 10.444 Å
Al ×2 at 0.0000 0.5000 0.7500; neighbours 4 S at 2.25 Å
Ga ×2 at 0.0000 0.0000 0.5000; neighbours 4 S at 2.28 Å
Cu ×2 at 0.5000 0.5000 0.5000; neighbours 4 S at 2.31 Å
Cu ×2 at 0.0000 0.5000 0.2500; neighbours 4 S at 2.31 Å
S ×8 at 0.7580 0.2521 0.6261; neighbours 1 Al at 2.25 Å, 1 Ga at 2.28 Å, 2 Cu at 2.31 Å
Volume 147.8 Å³ per formula unit, formation energy -707 kJ/mol
Same arrangement of atoms: Cu2ZnGeTe4, Cu2InGaTe4

---

# LiX6B3O14 in P2_1/c (No. 14): X = Pr, Nd, Sm, Eu, Gd, Tb and Ho (±0.03 eV per atom)

compound    a (Å)  b (Å)   c (Å)   β (°)  volume per formula unit (Å³)  X–O distance (Å)  formation energy from the elements (eV per formula unit)
LiPr6B3O14  8.674  15.949  12.294  132.0  316.0                         2.28              -82.47
LiNd6B3O14  8.621  15.867  12.230  132.0  310.6                         2.27              -82.69
LiSm6B3O14  8.523  15.727  12.116  132.2  300.9                         2.24              -82.80
LiEu6B3O14  8.489  15.677  12.068  132.3  297.1                         2.23              -77.90
LiGd6B3O14  8.447  15.614  12.034  132.3  293.4                         2.23              -83.30
LiTb6B3O14  8.391  15.532  11.967  132.4  288.0                         2.21              -83.80
LiHo6B3O14  8.306  15.406  11.877  132.5  280.1                         2.19              -84.51

---

# Li3Z2B3O9 in P2_1/c (No. 14): Z = La, Ce, Pr, Nd and Sm (±0.03 eV/atom)

Li3La2B3O9: a 5.841 Å; b 14.203 Å; c 9.427 Å; β 113.2 °; Z–O distance 2.46 Å; energy of formation -3.055 eV/atom. Li3Ce2B3O9: a 5.777 Å; b 14.132 Å; c 9.352 Å; β 113.0 °; Z–O distance 2.43 Å; energy of formation -3.051 eV/atom. Li3Pr2B3O9: a 5.747 Å; b 14.085 Å; c 9.309 Å; β 113.0 °; Z–O distance 2.41 Å; energy of formation -3.037 eV/atom. Li3Nd2B3O9: a 5.720 Å; b 14.040 Å; c 9.271 Å; β 113.0 °; Z–O distance 2.39 Å; energy of formation -3.041 eV/atom. Li3Sm2B3O9: a 5.673 Å; b 13.975 Å; c 9.202 Å; β 112.9 °; Z–O distance 2.36 Å; energy of formation -3.037 eV/atom.

---

# Crystal structures of LiB11 (±1.9 kcal/mol)

a) Cm, 86.9 Å³ per formula unit, relative energy 8.9 kcal/mol; a = 8.547 Å, b = 5.031 Å, c = 4.946 Å, β = 125.2 °
   Li: 12 B at 2.48–2.58 Å
   B: 5 to 8 B at 1.63–2.00 Å, 0 to 2 Li at 2.48–2.58 Å
b) Cm, 92.7 Å³ per formula unit, relative energy 0.0 kcal/mol; a = 8.073 Å, b = 4.546 Å, c = 5.180 Å, β = 102.8 °
   Li: 11 B at 2.34–2.56 Å
   B: 5 to 6 B at 1.68–1.95 Å, 0 to 2 Li at 2.34–2.56 Å
c) F-43m, 84.9 Å³ per formula unit, relative energy 43.6 kcal/mol; a = 6.978 Å
   Li: 12 B at 2.52 Å
   B: 4 to 7 B at 1.76–1.90 Å, 0 to 2 Li at 2.52 Å
d) R3m, 86.5 Å³ per formula unit, relative energy 4.9 kcal/mol; a = 4.815 Å, c = 12.917 Å
   Li: 9 B at 2.42–2.43 Å
   B: 6 to 7 B at 1.72–1.98 Å, 0 to 2 Li at 2.42–2.43 Å

---

# Crystal structures of Li4B2O5 (±7 kJ/mol)

A) C2/c, 95.8 Å³ per formula unit, relative energy 0.0 kJ/mol
   Li: 4 to 5 O at 1.90–2.31 Å
   B: 3 O at 1.35–1.42 Å
   O: 1 to 2 B at 1.35–1.42 Å, 2 to 4 Li at 1.90–2.31 Å

B) P-1, 93.8 Å³ per formula unit, relative energy 31.8 kJ/mol
   Li: 4 to 5 O at 1.85–2.25 Å
   B: 3 to 4 O at 1.37–1.55 Å
   O: 1 to 2 B at 1.37–1.55 Å, 2 to 4 Li at 1.85–2.25 Å

---

# Relaxed crystal structure (±0.05 eV per atom)

### LiB
Space group Imma (No. 74), 8 atoms in the conventional cell
Cell: a = 3.069 Å, b = 6.093 Å, c = 5.751 Å
Li ×4 at 0.0000 0.5000 0.5000; neighbours 6 B at 2.20–2.52 Å, 4 Li at 3.05–3.07 Å
B ×4 at 0.5000 0.7500 0.2764; neighbours 2 B at 1.56 Å, 6 Li at 2.20–2.52 Å
Volume 26.9 Å³ per formula unit, formation energy -0.19 eV per formula unit